## Relaxed crystal structure (computed, ±0.03 eV/atom)

Mn3B7BrO13
Space group F-43c (No. 219), 192 atoms in the conventional cell
Cell: a = 12.216 Å
Mn ×24 at 0.5000 0.2500 0.5000; neighbours 4 O at 2.10 Å, 2 Br at 3.05 Å
B ×32 at 0.6708 0.3292 0.8292; neighbours 4 O at 1.43–1.68 Å
B ×24 at 0.5000 0.7500 0.7500; neighbours 4 O at 1.46 Å
Br ×8 at 0.5000 0.5000 0.0000; neighbours 6 Mn at 3.05 Å
O ×96 at 0.9298 0.6554 0.7713; neighbours 2 B at 1.43–1.46 Å, 1 Mn at 2.10 Å
O ×8 at 0.7500 0.2500 0.7500; neighbours 4 B at 1.68 Å
Volume 227.9 Å³ per formula unit, formation energy -2.588 eV/atom